## Relaxed crystal structure (computed, machine-learned potential, ±0.03 eV/atom)

NiLa5Fe4O15
Space group C2/m (No. 12), 100 atoms in the conventional cell
Cell: a = 9.546 Å, b = 5.466 Å, c = 22.784 Å, β = 97.45 °
La ×4 at 0.2510 0.0000 0.2477; neighbours 12 O at 2.36–3.25 Å
La ×4 at 0.0530 0.0000 0.6527; neighbours 12 O at 2.39–3.18 Å
La ×4 at 0.1527 0.5000 0.4512; neighbours 12 O at 2.37–3.19 Å
La ×4 at 0.3519 0.5000 0.0506; neighbours 12 O at 2.41–3.14 Å
La ×4 at 0.4537 0.0000 0.8543; neighbours 12 O at 2.40–3.07 Å
Fe ×4 at 0.4007 0.0000 0.7013; neighbours 6 O at 1.97–2.01 Å
Fe ×2 at 0.0000 0.0000 0.5000; neighbours 6 O at 1.98–2.00 Å
Fe ×2 at 0.0000 0.5000 0.0000; neighbours 6 O at 1.95 Å
Fe ×4 at 0.1016 0.0000 0.8020; neighbours 6 O at 1.95–2.01 Å
Fe ×4 at 0.2003 0.5000 0.6011; neighbours 6 O at 1.97–2.00 Å
Ni ×4 at 0.2003 0.0000 0.0991; neighbours 6 O at 1.97–1.99 Å
O ×8 at 0.4733 0.7489 0.2582; neighbours 2 Fe at 1.97–2.00 Å, 4 La at 2.48–3.07 Å
O ×8 at 0.2741 0.7497 0.6595; neighbours 2 Fe at 1.97–1.99 Å, 4 La at 2.50–3.03 Å
O ×8 at 0.3739 0.2496 0.4586; neighbours 2 Fe at 1.98 Å, 4 La at 2.50–3.04 Å
O ×8 at 0.0764 0.7496 0.0564; neighbours 1 Fe at 1.95 Å, 1 Ni at 1.98 Å, 4 La at 2.50–2.98 Å
O ×8 at 0.1757 0.2512 0.8588; neighbours 1 Fe at 1.95 Å, 1 Ni at 1.97 Å, 4 La at 2.51–3.00 Å
O ×4 at 0.3245 0.0000 0.0352; neighbours 1 Fe at 1.95 Å, 1 Ni at 1.99 Å, 4 La at 2.41–3.07 Å
O ×4 at 0.4224 0.5000 0.8363; neighbours 1 Fe at 1.97 Å, 1 Ni at 1.99 Å, 4 La at 2.36–3.14 Å
O ×4 at 0.0177 0.5000 0.6343; neighbours 2 Fe at 1.99–2.01 Å, 4 La at 2.37–3.25 Å
O ×4 at 0.1182 0.0000 0.4339; neighbours 2 Fe at 2.00 Å, 4 La at 2.39–3.19 Å
O ×4 at 0.2166 0.5000 0.2333; neighbours 2 Fe at 1.98–2.01 Å, 4 La at 2.40–3.18 Å
Volume 294.7 Å³ per formula unit, formation energy −2.762 eV/atom

## Relaxed crystal structures (±1.2 kcal/mol per atom)

### Li4V3P8O29
Space group P1 (No. 1), 88 atoms in the conventional cell
Cell: a = 9.522 Å, b = 9.566 Å, c = 14.459 Å, α = 90.53 °, β = 91.10 °, γ = 119.41 °
Li: neighbours 3 to 5 O at 1.82–2.34 Å
V: neighbours 6 O at 1.71–2.01 Å
P: neighbours 4 O at 1.45–1.66 Å
O: neighbours 1 to 2 P at 1.45–1.66 Å, 0 to 2 Li at 1.82–2.34 Å, 0 to 1 V at 1.71–2.01 Å
Volume 573.4 Å³ per formula unit, formation energy -2458 kcal/mol

---

### LiPr2IrO6
Space group P2_1/c (No. 14), 20 atoms in the conventional cell
Cell: a = 5.406 Å, b = 5.734 Å, c = 9.334 Å, β = 124.96 °
Li ×2 at 0.5000 0.0000 0.5000; neighbours 6 O at 2.01–2.13 Å
Pr ×4 at 0.2671 0.0693 0.7508; neighbours 9 O at 2.35–3.16 Å
Ir ×2 at 0.0000 0.5000 0.5000; neighbours 6 O at 1.95–1.98 Å
O ×4 at 0.7671 0.2902 0.9501; neighbours 1 Ir at 1.97 Å, 1 Li at 2.13 Å, 3 Pr at 2.39–2.67 Å
O ×4 at 0.1538 0.0260 0.2466; neighbours 1 Ir at 1.95 Å, 1 Li at 2.01 Å, 3 Pr at 2.35–3.16 Å
O ×4 at 0.3455 0.3117 0.5465; neighbours 1 Ir at 1.98 Å, 1 Li at 2.12 Å, 3 Pr at 2.37–2.63 Å
Volume 118.6 Å³ per formula unit, formation energy -593 kcal/mol

---

### Ce2CuGa3
Space group P3m1 (No. 156), 6 atoms in the conventional cell
Cell: a = 4.419 Å, c = 7.630 Å
Ce ×1 at 0.0000 0.0000 0.7358; neighbours 3 Cu at 3.04 Å, 9 Ga at 3.08–3.43 Å, 8 Ce at 3.61–4.42 Å
Ce ×1 at 0.0000 0.0000 0.2626; neighbours 9 Ga at 3.06–3.43 Å, 3 Cu at 3.22 Å, 8 Ce at 3.61–4.42 Å
Ga ×1 at 0.3333 0.6667 0.4837; neighbours 3 Cu at 2.57 Å, 6 Ce at 3.06–3.20 Å
Ga ×1 at 0.3333 0.6667 0.0366; neighbours 3 Ga at 2.62 Å, 6 Ce at 3.08–3.43 Å
Ga ×1 at 0.6667 0.3333 0.9613; neighbours 3 Ga at 2.62 Å, 6 Ce at 3.08–3.43 Å
Cu ×1 at 0.6667 0.3333 0.5201; neighbours 3 Ga at 2.57 Å, 6 Ce at 3.04–3.22 Å
Volume 129.0 Å³ per formula unit, formation energy -89 kcal/mol
Same arrangement of atoms: Pr2CuGa3